## Crystal structures (calculated, ±0.05 eV per atom)

### Fe2Ta9S6
Space group P-62m (No. 189), 17 atoms in the conventional cell
Cell: a = 10.277 Å, c = 3.286 Å
Ta ×6 at 0.4621 0.2618 0.5000; neighbours 3 S at 2.41–2.52 Å, 2 Fe at 2.47 Å
Ta ×3 at 0.5426 0.5426 0.0000; neighbours 3 S at 2.51–2.55 Å
Fe ×2 at 0.3333 0.6667 0.0000; neighbours 6 Ta at 2.47 Å, 2 Fe at 3.29 Å
S ×3 at 0.7054 0.0000 0.0000; neighbours 5 Ta at 2.52–2.55 Å
S ×3 at 0.2727 0.0000 0.5000; neighbours 4 Ta at 2.41–2.51 Å
Volume 300.6 Å³ per formula unit, formation energy -13.72 eV per formula unit

---

### AlP3O9
Space group P-3c1 (No. 165), 78 atoms in the conventional cell
Cell: a = 10.913 Å, c = 9.173 Å
Al ×4 at 0.3333 0.6667 0.0013; neighbours 6 O at 1.87–1.88 Å
Al ×2 at 0.0000 0.0000 0.5000; neighbours 6 O at 1.88 Å
P ×6 at 0.0000 0.2044 0.2500; neighbours 4 O at 1.48–1.58 Å
P ×12 at 0.1590 0.7130 0.2569; neighbours 4 O at 1.48–1.59 Å
O ×12 at 0.1812 0.5377 0.8846; neighbours 1 P at 1.48 Å, 1 Al at 1.88 Å
O ×12 at 0.4855 0.6861 0.6125; neighbours 1 P at 1.48 Å, 1 Al at 1.87 Å
O ×12 at 0.8852 0.8430 0.3827; neighbours 1 P at 1.48 Å, 1 Al at 1.88 Å
O ×6 at 0.6766 0.0000 0.2500; neighbours 2 P at 1.58 Å
O ×12 at 0.7639 0.1223 0.7111; neighbours 2 P at 1.58 Å
Volume 157.7 Å³ per formula unit, formation energy -34.99 eV per formula unit

---

### Li4Fe7P6O24
Space group Cm (No. 8), 82 atoms in the conventional cell
Cell: a = 10.740 Å, b = 13.956 Å, c = 6.425 Å, β = 105.39 °
Li ×2 at 0.5023 0.5000 0.5054; neighbours 4 O at 2.20 Å
Li ×2 at 0.1273 0.5000 0.3031; neighbours 3 O at 1.96–2.06 Å
Li ×4 at 0.9730 0.3866 0.5044; neighbours 4 O at 2.00–2.11 Å
Fe ×4 at 0.1717 0.1799 0.8174; neighbours 6 O at 1.97–2.39 Å
Fe ×2 at 0.5020 0.5000 0.0101; neighbours 6 O at 2.04–2.11 Å
Fe ×4 at 0.9902 0.6654 0.9932; neighbours 6 O at 1.99–2.51 Å
Fe ×4 at 0.3155 0.3213 0.1840; neighbours 6 O at 1.99–2.33 Å
P ×4 at 0.0886 0.1902 0.3015; neighbours 4 O at 1.50–1.57 Å
P ×2 at 0.1718 0.5000 0.9119; neighbours 4 O at 1.49–1.58 Å
P ×2 at 0.8211 0.5000 0.0849; neighbours 4 O at 1.50–1.55 Å
P ×4 at 0.8953 0.8171 0.6995; neighbours 4 O at 1.51–1.57 Å
O ×4 at 0.3048 0.3438 0.4840; neighbours 1 P at 1.51 Å, 1 Fe at 1.99 Å
O ×4 at 0.1592 0.7862 0.1260; neighbours 1 P at 1.55 Å, 3 Fe at 2.08–2.46 Å
O ×2 at 0.3060 0.5000 0.8862; neighbours 1 P at 1.49 Å, 1 Fe at 2.04 Å
O ×4 at 0.1544 0.5868 0.0588; neighbours 1 P at 1.58 Å, 2 Fe at 2.02–2.13 Å, 1 Li at 2.06 Å
O ×4 at 0.9947 0.1038 0.2449; neighbours 1 P at 1.55 Å, 2 Fe at 2.11–2.13 Å, 1 Li at 2.20 Å
O ×4 at 0.9958 0.2780 0.2898; neighbours 1 P at 1.57 Å, 2 Fe at 2.05–2.33 Å, 1 Li at 2.11 Å
O ×2 at 0.0665 0.5000 0.7009; neighbours 1 P at 1.52 Å, 2 Li at 2.11 Å
O ×2 at 0.9417 0.5000 0.2797; neighbours 1 P at 1.54 Å, 3 Li at 1.96–2.11 Å
O ×4 at 0.9799 0.7254 0.7012; neighbours 1 P at 1.57 Å, 1 Li at 2.00 Å, 2 Fe at 2.03–2.39 Å
O ×4 at 0.9973 0.8983 0.7643; neighbours 1 P at 1.55 Å, 2 Fe at 2.11 Å, 1 Li at 2.20 Å
O ×2 at 0.6963 0.5000 0.1484; neighbours 1 P at 1.50 Å, 1 Fe at 2.04 Å
O ×4 at 0.8226 0.7938 0.8717; neighbours 1 P at 1.55 Å, 3 Fe at 2.06–2.51 Å
O ×4 at 0.8278 0.4098 0.9465; neighbours 1 P at 1.55 Å, 2 Fe at 1.99–2.08 Å
O ×4 at 0.6822 0.3283 0.5171; neighbours 1 P at 1.50 Å, 1 Fe at 1.97 Å
Volume 464.2 Å³ per formula unit, formation energy -92.06 eV per formula unit

---

### Na2CoPO4F
Space group Pbcn (No. 60), 72 atoms in the conventional cell
Cell: a = 5.198 Å, b = 13.708 Å, c = 11.621 Å
Na ×8 at 0.2362 0.7553 0.8283; neighbours 2 F at 2.31–2.55 Å, 5 O at 2.33–2.97 Å
Na ×8 at 0.2581 0.1242 0.0837; neighbours 5 O at 2.27–2.79 Å, 2 F at 2.31–2.38 Å
Co ×8 at 0.2793 0.9882 0.8259; neighbours 4 O at 2.04–2.13 Å, 2 F at 2.05–2.14 Å
P ×8 at 0.7943 0.1183 0.9119; neighbours 4 O at 1.52–1.55 Å
O ×8 at 0.2691 0.8897 0.9591; neighbours 1 P at 1.54 Å, 1 Co at 2.05 Å, 3 Na at 2.39–2.79 Å
O ×8 at 0.0885 0.1046 0.8948; neighbours 1 P at 1.55 Å, 1 Co at 2.04 Å, 2 Na at 2.38 Å
O ×8 at 0.7086 0.2169 0.8667; neighbours 1 P at 1.52 Å, 4 Na at 2.27–2.97 Å
O ×8 at 0.6564 0.0347 0.8468; neighbours 1 P at 1.55 Å, 2 Co at 2.08–2.13 Å, 1 Na at 2.37 Å
F ×4 at 0.0000 0.6265 0.2500; neighbours 2 Co at 2.14 Å, 4 Na at 2.31 Å
F ×4 at 0.5000 0.5959 0.2500; neighbours 2 Co at 2.05 Å, 4 Na at 2.38–2.55 Å
Volume 103.5 Å³ per formula unit, formation energy -21.91 eV per formula unit

---

### AsTeBr3F6
Space group P2_1/c (No. 14), 44 atoms in the conventional cell
Cell: a = 7.822 Å, b = 9.840 Å, c = 12.274 Å, β = 101.12 °
Te ×4 at 0.1616 0.6685 0.6888; neighbours 3 Br at 2.43 Å
As ×4 at 0.8120 0.7591 0.9199; neighbours 6 F at 1.70–1.74 Å
Br ×4 at 0.7803 0.1025 0.2386; neighbours 1 Te at 2.43 Å
Br ×4 at 0.2885 0.5422 0.8548; neighbours 1 Te at 2.43 Å
Br ×4 at 0.4091 0.8410 0.0948; neighbours 1 Te at 2.44 Å
F ×4 at 0.2374 0.1850 0.9567; neighbours 1 As at 1.72 Å
F ×4 at 0.2762 0.1035 0.5643; neighbours 1 As at 1.71 Å
F ×4 at 0.9065 0.5832 0.4051; neighbours 1 As at 1.74 Å
F ×4 at 0.9871 0.2044 0.5067; neighbours 1 As at 1.74 Å
F ×4 at 0.3820 0.1826 0.1529; neighbours 1 As at 1.70 Å
F ×4 at 0.1265 0.2065 0.7017; neighbours 1 As at 1.73 Å
Volume 231.8 Å³ per formula unit, formation energy -17.90 eV per formula unit

---

### MgSm4
Space group Fd-3m (No. 227), 40 atoms in the conventional cell, origin choice 2
Cell: a = 11.344 Å
Sm ×32 at 0.7720 0.7720 0.2720; neighbours 1 Mg at 2.89 Å, 12 Sm at 3.31–4.72 Å
Mg ×8 at 0.8750 0.8750 0.8750; neighbours 4 Sm at 2.89 Å
Volume 182.5 Å³ per formula unit, formation energy 2.97 eV per formula unit

---

### Ba3Pm
Space group I4/mmm (No. 139), 8 atoms in the conventional cell
Cell: a = 5.945 Å, c = 11.691 Å
Ba ×4 at 0.5000 0.0000 0.7500; neighbours 4 Pm at 4.17 Å, 8 Ba at 4.17–4.20 Å
Ba ×2 at 0.0000 0.0000 0.5000; neighbours 8 Ba at 4.17 Å, 4 Pm at 4.20 Å
Pm ×2 at 0.5000 0.5000 0.5000; neighbours 12 Ba at 4.17–4.20 Å
Volume 206.6 Å³ per formula unit, formation energy 0.93 eV per formula unit

---

### Ce4C4Br3
Space group P-1 (No. 2), 22 atoms in the conventional cell
Cell: a = 4.177 Å, b = 10.986 Å, c = 11.171 Å, α = 103.19 °, β = 90.23 °, γ = 95.11 °
Ce ×2 at 0.6274 0.1770 0.0207; neighbours 5 C at 2.44–2.68 Å, 3 Br at 3.03–3.27 Å
Ce ×2 at 0.2403 0.3686 0.8331; neighbours 3 C at 2.36–2.67 Å, 4 Br at 2.92–3.22 Å
Ce ×2 at 0.6303 0.1830 0.5628; neighbours 5 C at 2.49–2.71 Å, 3 Br at 3.05–3.16 Å
Ce ×2 at 0.9936 0.9834 0.2452; neighbours 7 C at 2.37–2.96 Å, 2 Br at 3.07–3.30 Å
C ×2 at 0.5127 0.8469 0.2148; neighbours 1 C at 1.37 Å, 5 Ce at 2.37–2.72 Å
C ×2 at 0.8690 0.9607 0.9963; neighbours 1 C at 1.32 Å, 5 Ce at 2.44–2.95 Å
C ×2 at 0.2470 0.7624 0.1937; neighbours 1 C at 1.37 Å, 5 Ce at 2.36–2.69 Å
C ×2 at 0.1297 0.0391 0.5135; neighbours 1 C at 1.31 Å, 5 Ce at 2.49–2.96 Å
Br ×2 at 0.1996 0.3959 0.5795; neighbours 3 Ce at 2.92–3.16 Å
Br ×2 at 0.1994 0.4029 0.1124; neighbours 5 Ce at 3.06–3.27 Å
Br ×2 at 0.5877 0.2089 0.2971; neighbours 4 Ce at 3.03–3.30 Å
Volume 248.5 Å³ per formula unit, formation energy -12.67 eV per formula unit